## Relaxed crystal structures (calculated, ±0.07 eV/atom)

Li6CoO4
Space group P4_2/nmc (No. 137), 22 atoms in the conventional cell, origin choice 2
Cell: a = 6.486 Å, c = 4.604 Å
Li ×4 at 0.7500 0.7500 0.2951
Li ×8 at 0.0319 0.5319 0.7500
Co ×2 at 0.7500 0.2500 0.7500
O ×8 at 0.9863 0.7500 0.0342
Volume 96.8 Å³ per formula unit, formation energy −1.932 eV/atom
Same arrangement of atoms: Li6MnS4, Li6CuS4, Li6FeS4, Li6ZnO4

Ba2YSn3O7
Space group Pmmm (No. 47), 13 atoms in the conventional cell
Cell: a = 4.097 Å, b = 4.309 Å, c = 11.770 Å
Ba ×2 at 0.0000 0.5000 0.8284
Y ×1 at 0.0000 0.5000 0.5000
Sn ×2 at 0.5000 0.0000 0.6295
Sn ×1 at 0.5000 0.0000 0.0000
O ×1 at 0.5000 0.5000 0.0000
O ×2 at 0.0000 0.0000 0.6195
O ×2 at 0.5000 0.5000 0.6211
O ×2 at 0.5000 0.0000 0.7991
Volume 207.8 Å³ per formula unit, formation energy −2.277 eV/atom

TbSmCo4Ni6
Space group Pmmm (No. 47), 12 atoms in the conventional cell
Cell: a = 3.949 Å, b = 4.907 Å, c = 8.499 Å
Tb ×1 at 0.0000 0.0000 0.5000
Sm ×1 at 0.0000 0.5000 0.0000
Co ×2 at 0.0000 0.5000 0.3346
Co ×2 at 0.0000 0.0000 0.8321
Ni ×1 at 0.5000 0.5000 0.5000
Ni ×1 at 0.5000 0.0000 0.0000
Ni ×4 at 0.5000 0.7510 0.2516
Volume 164.7 Å³ per formula unit, formation energy −0.165 eV/atom

YUB8
Space group Cmmm (No. 65), 40 atoms in the conventional cell
Cell: a = 9.961 Å, b = 10.037 Å, c = 3.990 Å
Y ×4 at 0.0000 0.8165 0.5000
U ×4 at 0.3138 0.0000 0.5000
B ×8 at 0.8574 0.3201 0.0000
B ×8 at 0.8185 0.8584 0.0000
B ×4 at 0.9117 0.0000 0.0000
B ×4 at 0.0000 0.4136 0.0000
B ×8 at 0.7500 0.2500 0.2988
Volume 99.7 Å³ per formula unit, formation energy −0.591 eV/atom

U2Nb3Ge4
Space group Pnma (No. 62), 36 atoms in the conventional cell
Cell: a = 6.991 Å, b = 13.439 Å, c = 7.133 Å
U ×8 at 0.9941 0.0920 0.3304
Nb ×4 at 0.3330 0.2500 0.5049
Nb ×8 at 0.6610 0.3745 0.6674
Ge ×4 at 0.3069 0.7500 0.6388
Ge ×4 at 0.5387 0.7500 0.1250
Ge ×8 at 0.6719 0.9570 0.4572
Volume 167.5 Å³ per formula unit, formation energy −0.647 eV/atom

Na2CaGe3P4S2O24
Space group P1 (No. 1), 108 atoms in the conventional cell
Cell: a = 8.111 Å, b = 8.131 Å, c = 22.174 Å, α = 89.71 °, β = 89.57 °, γ = 60.31 °
Na: neighbours 6 to 8 O at 2.27–3.04 Å
Ca: neighbours 6 to 7 O at 2.18–3.11 Å
Ge: neighbours 5 to 6 O at 1.78–2.04 Å
P: neighbours 4 O at 1.47–1.58 Å
S: neighbours 4 O at 1.43–1.52 Å
O: neighbours 0 to 1 S at 1.43–1.52 Å, 0 to 1 Ge at 1.78–2.04 Å, 0 to 1 P at 1.47–1.58 Å, 0 to 1 Ca at 2.18–3.11 Å, 0 to 1 Na at 2.27–3.04 Å
Volume 423.4 Å³ per formula unit, formation energy −2.222 eV/atom

Fe3Al2Si3
Space group P-1 (No. 2), 16 atoms in the conventional cell
Cell: a = 4.595 Å, b = 6.316 Å, c = 7.455 Å, α = 101.91 °, β = 106.80 °, γ = 100.71 °
Al ×2 at 0.4151 0.6747 0.0534
Al ×2 at 0.9488 0.3553 0.7278
Fe ×2 at 0.6354 0.9718 0.7672
Fe ×2 at 0.8656 0.6816 0.9432
Fe ×2 at 0.9613 0.7080 0.5858
Si ×2 at 0.5426 0.4141 0.3478
Si ×2 at 0.2749 0.0411 0.5317
Si ×2 at 0.8185 0.0229 0.1124
Volume 97.8 Å³ per formula unit, formation energy −0.384 eV/atom

AuBrO2
Space group C2/c (No. 15), 16 atoms in the conventional cell
Cell: a = 4.174 Å, b = 22.380 Å, c = 4.176 Å, β = 91.01 °
Au ×4 at 0.2500 0.7500 0.0000
Br ×4 at 0.5000 0.8376 0.2500
O ×8 at 0.6406 0.5534 0.2864
Volume 97.5 Å³ per formula unit, formation energy −0.025 eV/atom